Relaxed crystal structures (computed, ±3 kJ/mol per atom)

Mo2P3O12
Space group P2_1/c (No. 14), 68 atoms in the conventional cell
Cell: a = 8.454 Å, b = 8.698 Å, c = 14.498 Å, β = 125.28 °
Mo ×4 at 0.1268 0.4660 0.8786; neighbours 6 O at 1.96–2.04 Å
Mo ×4 at 0.3697 0.0392 0.1217; neighbours 6 O at 1.86–1.99 Å
P ×4 at 0.0418 0.7489 0.0086; neighbours 4 O at 1.50–1.58 Å
P ×4 at 0.7490 0.6188 0.6453; neighbours 4 O at 1.51–1.56 Å
P ×4 at 0.4632 0.8858 0.3568; neighbours 4 O at 1.52–1.53 Å
O ×4 at 0.6937 0.1151 0.6221; neighbours 1 P at 1.52 Å, 1 Mo at 2.00 Å
O ×4 at 0.9735 0.3125 0.8981; neighbours 1 P at 1.53 Å, 1 Mo at 1.99 Å
O ×4 at 0.4054 0.4314 0.3337; neighbours 1 P at 1.56 Å, 1 Mo at 1.87 Å
O ×4 at 0.1353 0.1383 0.0635; neighbours 1 P at 1.58 Å, 1 Mo at 1.86 Å
O ×4 at 0.0178 0.6303 0.9266; neighbours 1 P at 1.50 Å, 1 Mo at 2.03 Å
O ×4 at 0.7892 0.7868 0.6750; neighbours 1 P at 1.51 Å, 1 Mo at 2.04 Å
O ×4 at 0.6621 0.5872 0.5223; neighbours 1 P at 1.51 Å, 1 Mo at 1.99 Å
O ×4 at 0.4115 0.0057 0.2658; neighbours 1 P at 1.53 Å, 1 Mo at 1.93 Å
O ×4 at 0.4778 0.7289 0.3141; neighbours 1 P at 1.53 Å, 1 Mo at 1.97 Å
O ×4 at 0.2245 0.8424 0.0592; neighbours 1 P at 1.51 Å, 1 Mo at 1.99 Å
O ×4 at 0.9248 0.5144 0.7200; neighbours 1 P at 1.53 Å, 1 Mo at 1.96 Å
O ×4 at 0.6603 0.9283 0.4618; neighbours 1 P at 1.52 Å, 1 Mo at 1.97 Å
Volume 217.6 Å³ per formula unit, formation energy -3656 kJ/mol

Mo2P3O12
Space group C2 (No. 5), 68 atoms in the conventional cell
Cell: a = 15.009 Å, b = 8.587 Å, c = 8.787 Å, β = 124.44 °
Mo ×4 at 0.8955 0.7496 0.6748; neighbours 6 O at 1.86–1.97 Å
Mo ×4 at 0.8924 0.2496 0.1726; neighbours 6 O at 1.94–2.04 Å
P ×4 at 0.8587 0.1131 0.5047; neighbours 4 O at 1.50–1.57 Å
P ×4 at 0.8598 0.8891 0.0057; neighbours 4 O at 1.52 Å
P ×2 at 0.0000 0.4626 0.0000; neighbours 4 O at 1.50–1.56 Å
P ×2 at 0.0000 0.5365 0.5000; neighbours 4 O at 1.52 Å
O ×4 at 0.1346 0.1270 0.6586; neighbours 1 P at 1.50 Å, 1 Mo at 2.04 Å
O ×4 at 0.0822 0.6371 0.4940; neighbours 1 P at 1.53 Å, 1 Mo at 1.95 Å
O ×4 at 0.9363 0.4376 0.3270; neighbours 1 P at 1.52 Å, 1 Mo at 1.97 Å
O ×4 at 0.9146 0.3701 0.9975; neighbours 1 P at 1.50 Å, 1 Mo at 2.03 Å
O ×4 at 0.0594 0.5710 0.1722; neighbours 1 P at 1.56 Å, 1 Mo at 1.89 Å
O ×4 at 0.7545 0.1755 0.4720; neighbours 1 P at 1.52 Å, 1 Mo at 1.96 Å
O ×4 at 0.8581 0.9340 0.5401; neighbours 1 P at 1.57 Å, 1 Mo at 1.86 Å
O ×4 at 0.7564 0.8217 0.9716; neighbours 1 P at 1.52 Å, 1 Mo at 1.94 Å
O ×4 at 0.9525 0.1865 0.6802; neighbours 1 P at 1.52 Å, 1 Mo at 2.00 Å
O ×4 at 0.9529 0.8187 0.1869; neighbours 1 P at 1.53 Å, 1 Mo at 1.97 Å
O ×4 at 0.8586 0.0660 0.0189; neighbours 1 P at 1.52 Å, 1 Mo at 1.95 Å
O ×4 at 0.1294 0.8526 0.1523; neighbours 1 P at 1.52 Å, 1 Mo at 1.97 Å
Volume 233.5 Å³ per formula unit, formation energy -3647 kJ/mol

PbMo3P2O14
Space group P2_1/m (No. 11), 40 atoms in the conventional cell
Cell: a = 8.276 Å, b = 6.428 Å, c = 10.631 Å, β = 112.86 °
Mo ×2 at 0.2335 0.7500 0.9844; neighbours 6 O at 1.68–2.35 Å
Mo ×2 at 0.9307 0.7500 0.6679; neighbours 6 O at 1.69–2.27 Å
Mo ×2 at 0.4588 0.7500 0.6225; neighbours 5 O at 1.72–2.01 Å
P ×2 at 0.7815 0.7500 0.9370; neighbours 4 O at 1.52–1.54 Å
P ×2 at 0.8187 0.2500 0.6998; neighbours 4 O at 1.51–1.54 Å
Pb ×2 at 0.2286 0.2500 0.7422; neighbours 8 O at 2.53–2.78 Å
O ×2 at 0.4532 0.7500 0.0483; neighbours 1 Mo at 1.68 Å, 1 Pb at 2.71 Å
O ×2 at 0.2022 0.7500 0.1652; neighbours 1 P at 1.51 Å, 1 Mo at 2.04 Å
O ×4 at 0.1979 0.0628 0.9680; neighbours 1 P at 1.54 Å, 1 Mo at 2.03 Å, 1 Pb at 2.78 Å
O ×2 at 0.1679 0.7500 0.7943; neighbours 2 Mo at 1.88–1.90 Å
O ×2 at 0.9253 0.7500 0.8802; neighbours 1 P at 1.53 Å, 2 Mo at 2.27–2.35 Å
O ×2 at 0.9488 0.7500 0.5153; neighbours 1 Mo at 1.69 Å, 1 Pb at 2.56 Å
O ×2 at 0.6746 0.7500 0.6129; neighbours 2 Mo at 1.83–1.97 Å
O ×4 at 0.9313 0.0644 0.6904; neighbours 1 P at 1.54 Å, 1 Mo at 2.03 Å, 1 Pb at 2.59 Å
O ×4 at 0.3495 0.5277 0.6345; neighbours 1 Mo at 1.72 Å, 1 Pb at 2.53 Å
O ×2 at 0.5984 0.7500 0.8256; neighbours 1 P at 1.52 Å, 1 Mo at 2.01 Å
O ×2 at 0.3612 0.7500 0.4171; neighbours 1 P at 1.52 Å, 1 Mo at 2.01 Å
Volume 260.5 Å³ per formula unit, formation energy -4087 kJ/mol

Rb2Mo3P3O17
Space group P2_1/c (No. 14), 100 atoms in the conventional cell
Cell: a = 10.677 Å, b = 9.471 Å, c = 15.673 Å, β = 111.39 °
Rb ×4 at 0.6619 0.3515 0.0026; neighbours 11 O at 3.02–3.70 Å
Rb ×4 at 0.1114 0.8690 0.7106; neighbours 8 O at 2.80–3.34 Å
Mo ×4 at 0.5452 0.1213 0.7427; neighbours 6 O at 1.67–2.15 Å
Mo ×4 at 0.7476 0.6268 0.5590; neighbours 6 O at 1.69–2.18 Å
Mo ×4 at 0.9276 0.7550 0.8996; neighbours 6 O at 1.70–2.28 Å
P ×4 at 0.6635 0.8277 0.6992; neighbours 4 O at 1.52 Å
P ×4 at 0.1669 0.5965 0.5701; neighbours 4 O at 1.51–1.55 Å
P ×4 at 0.5468 0.4052 0.6228; neighbours 4 O at 1.51–1.55 Å
O ×4 at 0.5441 0.9755 0.8339; neighbours 1 P at 1.53 Å, 1 Mo at 1.99 Å
O ×4 at 0.7701 0.4431 0.5014; neighbours 1 P at 1.55 Å, 1 Mo at 2.02 Å, 1 Rb at 3.02 Å
O ×4 at 0.7743 0.7615 0.7807; neighbours 1 P at 1.52 Å, 1 Mo at 1.98 Å
O ×4 at 0.9060 0.5820 0.9197; neighbours 1 Mo at 1.70 Å, 1 Rb at 2.83 Å
O ×4 at 0.0504 0.7506 0.8545; neighbours 1 Mo at 1.70 Å, 2 Rb at 2.80–3.22 Å
O ×4 at 0.6869 0.7961 0.6099; neighbours 1 P at 1.54 Å, 1 Mo at 2.00 Å, 2 Rb at 3.53–3.70 Å
O ×4 at 0.2690 0.6748 0.6493; neighbours 1 P at 1.51 Å, 1 Mo at 2.15 Å, 2 Rb at 2.88–3.21 Å
O ×4 at 0.6630 0.9889 0.7034; neighbours 1 P at 1.53 Å, 1 Mo at 2.02 Å, 1 Rb at 3.49 Å
O ×4 at 0.8986 0.6257 0.6464; neighbours 1 Mo at 1.69 Å, 2 Rb at 3.13–3.34 Å
O ×4 at 0.0560 0.7087 0.5259; neighbours 1 P at 1.55 Å, 1 Mo at 1.98 Å, 2 Rb at 3.13–3.48 Å
O ×4 at 0.5342 0.8643 0.9751; neighbours 1 P at 1.51 Å, 1 Mo at 2.18 Å, 1 Rb at 3.04 Å
O ×4 at 0.6682 0.4992 0.6325; neighbours 1 P at 1.53 Å, 1 Mo at 2.05 Å, 1 Rb at 2.98 Å
O ×4 at 0.7815 0.7842 0.9737; neighbours 2 Mo at 1.73–2.28 Å
O ×4 at 0.5273 0.7674 0.6919; neighbours 1 P at 1.53 Å, 1 Mo at 2.04 Å, 1 Rb at 3.08 Å
O ×4 at 0.6103 0.2704 0.6773; neighbours 1 P at 1.55 Å, 1 Mo at 2.01 Å, 2 Rb at 3.00–3.20 Å
O ×4 at 0.5978 0.5760 0.8422; neighbours 1 Mo at 1.67 Å, 1 Rb at 3.17 Å
O ×4 at 0.8934 0.9699 0.8998; neighbours 1 P at 1.52 Å, 1 Mo at 2.07 Å
Volume 369.0 Å³ per formula unit, formation energy -5591 kJ/mol

Rb3Mo4P4O22
Space group P1 (No. 1), 132 atoms in the conventional cell
Cell: a = 10.011 Å, b = 10.018 Å, c = 19.144 Å, α = 90.04 °, β = 90.20 °, γ = 90.04 °
Rb: neighbours 10 to 13 O at 2.69–3.73 Å
Mo: neighbours 6 O at 1.67–2.22 Å
P: neighbours 4 O at 1.51–1.57 Å
O: neighbours 1 to 2 Mo at 1.67–2.22 Å, 0 to 3 Rb at 2.69–3.73 Å, 0 to 1 P at 1.51–1.57 Å
Volume 480.0 Å³ per formula unit, formation energy -7446 kJ/mol

Rb3Mo4P4O22
Space group C222_1 (No. 20), 264 atoms in the conventional cell
Cell: a = 14.134 Å, b = 14.196 Å, c = 19.150 Å
Rb ×4 at 0.2985 0.0000 0.5000; neighbours 10 O at 2.70–3.67 Å
Rb ×8 at 0.5597 0.0532 0.3753; neighbours 13 O at 2.90–3.68 Å
Rb ×8 at 0.9454 0.0604 0.1298; neighbours 13 O at 2.82–3.63 Å
Rb ×4 at 0.0000 0.7919 0.2500; neighbours 10 O at 2.72–3.68 Å
Mo ×8 at 0.8247 0.3066 0.0607; neighbours 6 O at 1.69–2.11 Å
Mo ×8 at 0.0730 0.1789 0.9359; neighbours 6 O at 1.67–2.18 Å
Mo ×8 at 0.3238 0.9239 0.3131; neighbours 6 O at 1.67–2.22 Å
Mo ×8 at 0.1904 0.1732 0.1892; neighbours 6 O at 1.68–2.15 Å
P ×8 at 0.9488 0.7095 0.5794; neighbours 4 O at 1.52–1.55 Å
P ×8 at 0.1566 0.1973 0.5895; neighbours 4 O at 1.51–1.56 Å
P ×8 at 0.3037 0.1545 0.3395; neighbours 4 O at 1.53 Å
P ×8 at 0.2106 0.9470 0.1695; neighbours 4 O at 1.52–1.55 Å
O ×8 at 0.1095 0.7937 0.8969; neighbours 1 P at 1.52 Å, 1 Mo at 2.06 Å, 1 Rb at 3.15 Å
O ×8 at 0.2257 0.9543 0.8591; neighbours 1 P at 1.52 Å, 1 Mo at 2.09 Å, 1 Rb at 3.05 Å
O ×8 at 0.0886 0.6128 0.8975; neighbours 1 P at 1.54 Å, 1 Mo at 2.10 Å, 2 Rb at 2.99–3.18 Å
O ×8 at 0.2026 0.8201 0.0367; neighbours 2 Mo at 1.80–1.91 Å
O ×8 at 0.2988 0.1557 0.2593; neighbours 1 P at 1.54 Å, 1 Mo at 2.05 Å, 2 Rb at 3.44–3.57 Å
O ×8 at 0.6265 0.8939 0.4869; neighbours 1 Mo at 1.69 Å, 2 Rb at 2.90–3.25 Å
O ×8 at 0.2945 0.1137 0.8561; neighbours 1 P at 1.55 Å, 1 Mo at 2.00 Å, 1 Rb at 3.16 Å
O ×8 at 0.1028 0.1206 0.2342; neighbours 1 Mo at 1.68 Å, 2 Rb at 2.82–3.11 Å
O ×8 at 0.9493 0.7240 0.8934; neighbours 1 P at 1.54 Å, 1 Mo at 2.02 Å, 1 Rb at 3.09 Å
O ×8 at 0.8451 0.2031 0.9918; neighbours 1 P at 1.56 Å, 1 Mo at 2.00 Å, 2 Rb at 3.53–3.62 Å
O ×8 at 0.9514 0.7092 0.4986; neighbours 1 P at 1.55 Å, 1 Mo at 2.02 Å, 2 Rb at 3.58–3.67 Å
O ×8 at 0.0524 0.1882 0.6139; neighbours 1 P at 1.55 Å, 1 Mo at 2.02 Å, 3 Rb at 2.72–3.68 Å
O ×8 at 0.1078 0.2912 0.8627; neighbours 1 P at 1.54 Å, 1 Mo at 2.18 Å, 2 Rb at 2.89–3.25 Å
O ×8 at 0.8857 0.0934 0.6449; neighbours 1 P at 1.55 Å, 1 Mo at 2.05 Å, 2 Rb at 3.05–3.25 Å
O ×8 at 0.2091 0.0531 0.7505; neighbours 1 P at 1.53 Å, 1 Mo at 2.05 Å, 2 Rb at 3.56–3.68 Å
O ×8 at 0.7896 0.8910 0.1104; neighbours 1 P at 1.52 Å, 1 Mo at 2.22 Å, 2 Rb at 2.90–3.28 Å
O ×8 at 0.7858 0.8050 0.8727; neighbours 1 P at 1.53 Å, 1 Mo at 2.11 Å, 1 Rb at 2.96 Å
O ×8 at 0.4067 0.9693 0.2605; neighbours 1 Mo at 1.67 Å, 2 Rb at 2.90–3.31 Å
O ×8 at 0.3114 0.0518 0.3645; neighbours 1 P at 1.54 Å, 1 Mo at 2.07 Å, 3 Rb at 2.70–3.63 Å
O ×8 at 0.8239 0.7017 0.7125; neighbours 2 Mo at 1.84 Å
O ×8 at 0.9674 0.9044 0.4900; neighbours 1 Mo at 1.67 Å, 2 Rb at 2.99–3.42 Å
O ×8 at 0.1953 0.7130 0.3790; neighbours 1 P at 1.51 Å, 1 Mo at 2.15 Å, 1 Rb at 2.97 Å
Volume 480.3 Å³ per formula unit, formation energy -7443 kJ/mol

RbMo2P3O13
Space group P2_1 (No. 4), 76 atoms in the conventional cell
Cell: a = 6.382 Å, b = 18.940 Å, c = 9.721 Å, β = 106.86 °
Rb ×2 at 0.2842 0.9930 0.8653; neighbours 12 O at 2.82–3.75 Å
Rb ×2 at 0.7249 0.6618 0.5201; neighbours 12 O at 2.92–3.56 Å
Mo ×2 at 0.0625 0.5325 0.8733; neighbours 6 O at 1.66–2.15 Å
Mo ×2 at 0.6359 0.9931 0.5726; neighbours 6 O at 1.66–2.19 Å
Mo ×2 at 0.8635 0.3188 0.4444; neighbours 6 O at 1.67–2.15 Å
Mo ×2 at 0.5617 0.2853 0.8919; neighbours 6 O at 1.66–2.22 Å
P ×2 at 0.9798 0.7482 0.1965; neighbours 4 O at 1.50–1.61 Å
P ×2 at 0.5160 0.5685 0.7862; neighbours 4 O at 1.50–1.59 Å
P ×2 at 0.2580 0.6933 0.7979; neighbours 4 O at 1.50–1.60 Å
P ×2 at 0.0921 0.9827 0.4710; neighbours 4 O at 1.52–1.53 Å
P ×2 at 0.4065 0.3329 0.5407; neighbours 4 O at 1.52 Å
P ×2 at 0.2387 0.6227 0.1881; neighbours 4 O at 1.50–1.59 Å
O ×2 at 0.9470 0.9470 0.0914; neighbours 1 Mo at 1.66 Å, 1 Rb at 3.60 Å
O ×2 at 0.6805 0.5047 0.4339; neighbours 1 P at 1.53 Å, 1 Mo at 2.01 Å, 2 Rb at 2.99–3.08 Å
O ×2 at 0.9653 0.5309 0.6600; neighbours 1 P at 1.52 Å, 1 Mo at 1.98 Å, 1 Rb at 3.02 Å
O ×2 at 0.6942 0.9454 0.7225; neighbours 1 Mo at 1.66 Å, 2 Rb at 3.42–3.73 Å
O ×2 at 0.4384 0.8703 0.0658; neighbours 1 Mo at 1.66 Å, 1 Rb at 3.01 Å
O ×2 at 0.5706 0.9123 0.4316; neighbours 1 P at 1.53 Å, 1 Mo at 2.02 Å
O ×2 at 0.2120 0.8666 0.7060; neighbours 1 Mo at 1.67 Å, 1 Rb at 2.82 Å
O ×2 at 0.4765 0.6510 0.8001; neighbours 2 P at 1.59 Å, 1 Rb at 3.53 Å
O ×2 at 0.0208 0.6646 0.1848; neighbours 2 P at 1.59–1.61 Å, 1 Rb at 3.75 Å
O ×2 at 0.3271 0.5920 0.3392; neighbours 1 P at 1.53 Å, 1 Mo at 2.04 Å, 1 Rb at 2.95 Å
O ×2 at 0.8345 0.2209 0.3549; neighbours 1 P at 1.52 Å, 1 Mo at 2.03 Å, 1 Rb at 2.94 Å
O ×2 at 0.1633 0.5619 0.0839; neighbours 1 P at 1.52 Å, 1 Mo at 2.04 Å, 2 Rb at 3.30–3.66 Å
O ×2 at 0.0796 0.9057 0.4260; neighbours 1 P at 1.52 Å, 1 Mo at 2.04 Å
O ×2 at 0.6205 0.0301 0.1324; neighbours 1 P at 1.52 Å, 1 Mo at 2.04 Å, 1 Rb at 2.93 Å
O ×2 at 0.8725 0.2854 0.8770; neighbours 1 P at 1.51 Å, 1 Mo at 2.03 Å
O ×2 at 0.5623 0.3051 0.4602; neighbours 1 P at 1.53 Å, 1 Mo at 1.99 Å, 1 Rb at 3.31 Å
O ×2 at 0.5361 0.0528 0.3711; neighbours 1 P at 1.50 Å, 1 Mo at 2.19 Å, 1 Rb at 3.03 Å
O ×2 at 0.2453 0.0586 0.1285; neighbours 1 P at 1.52 Å, 1 Mo at 2.02 Å, 1 Rb at 2.92 Å
O ×2 at 0.1781 0.3128 0.4469; neighbours 1 P at 1.53 Å, 1 Mo at 2.00 Å, 1 Rb at 2.92 Å
O ×2 at 0.5985 0.1718 0.8456; neighbours 1 P at 1.50 Å, 1 Mo at 2.22 Å, 1 Rb at 3.56 Å
O ×2 at 0.9731 0.2637 0.6457; neighbours 1 P at 1.50 Å, 1 Mo at 2.15 Å, 1 Rb at 3.44 Å
O ×2 at 0.2577 0.2569 0.8900; neighbours 1 P at 1.51 Å, 1 Mo at 2.01 Å
O ×2 at 0.8999 0.1427 0.1662; neighbours 1 P at 1.50 Å, 1 Mo at 2.15 Å, 1 Rb at 3.31 Å
O ×2 at 0.4500 0.2921 0.6807; neighbours 1 P at 1.52 Å, 1 Mo at 1.97 Å, 1 Rb at 3.14 Å
O ×2 at 0.6688 0.2531 0.0982; neighbours 1 P at 1.50 Å, 1 Mo at 2.02 Å
O ×2 at 0.0566 0.5006 0.4355; neighbours 1 P at 1.53 Å, 1 Mo at 1.99 Å, 1 Rb at 3.10 Å
Volume 281.2 Å³ per formula unit, formation energy -4298 kJ/mol

RbMo3Si2P6O25
Space group P-1 (No. 2), 74 atoms in the conventional cell
Cell: a = 9.153 Å, b = 9.184 Å, c = 12.252 Å, α = 87.54 °, β = 85.62 °, γ = 60.29 °
Rb ×2 at 0.7416 0.5210 0.7479; neighbours 14 O at 2.56–3.54 Å
Si ×2 at 0.9716 0.0057 0.8696; neighbours 4 O at 1.60–1.88 Å
Si ×2 at 0.9770 0.9978 0.6331; neighbours 4 O at 1.63–1.71 Å
Mo ×2 at 0.6810 0.6182 0.2493; neighbours 5 O at 1.99–2.39 Å
Mo ×2 at 0.6645 0.6584 0.4972; neighbours 6 O at 2.08–2.21 Å, 1 P at 2.47 Å
Mo ×2 at 0.6866 0.6457 0.0034; neighbours 6 O at 2.13–2.21 Å, 2 P at 2.37–2.45 Å
P ×2 at 0.9033 0.6271 0.1075; neighbours 3 O at 1.50–1.55 Å, 1 Mo at 2.37 Å
P ×2 at 0.4578 0.6301 0.3910; neighbours 3 O at 1.50–1.53 Å
P ×2 at 0.9283 0.4460 0.4011; neighbours 3 O at 1.51–1.53 Å, 1 Mo at 2.47 Å
P ×2 at 0.4023 0.9953 0.1472; neighbours 4 O at 1.48–1.77 Å
P ×2 at 0.6169 0.4471 0.1001; neighbours 3 O at 1.51–1.53 Å, 1 Mo at 2.45 Å
P ×2 at 0.4135 0.9933 0.6668; neighbours 4 O at 1.45–1.77 Å
O ×2 at 0.5698 0.5174 0.5897; neighbours 1 P at 1.50 Å, 1 Mo at 2.13 Å, 1 Rb at 2.60 Å
O ×2 at 0.4905 0.3916 0.0829; neighbours 1 P at 1.51 Å, 1 Mo at 2.17 Å, 1 Rb at 2.69 Å
O ×2 at 0.5444 0.1274 0.9426; neighbours 1 P at 1.48 Å, 1 Mo at 2.19 Å
O ×2 at 0.8356 0.3933 0.4894; neighbours 1 P at 1.53 Å, 1 Mo at 2.15 Å, 1 Rb at 3.32 Å
O ×2 at 0.6956 0.0313 0.2511; neighbours 1 P at 1.45 Å
O ×2 at 0.1432 0.3102 0.7729; neighbours 1 P at 1.55 Å, 1 Mo at 2.02 Å, 1 Rb at 3.23 Å
O ×2 at 0.9153 0.5078 0.9065; neighbours 1 P at 1.50 Å, 1 Mo at 2.13 Å, 1 Rb at 2.56 Å
O ×2 at 0.4325 0.1635 0.3794; neighbours 1 P at 1.52 Å, 1 Mo at 2.08 Å, 1 Rb at 2.96 Å
O ×2 at 0.6538 0.4211 0.2212; neighbours 1 P at 1.53 Å, 1 Mo at 1.99 Å, 1 Rb at 3.38 Å
O ×2 at 0.5802 0.3040 0.7262; neighbours 1 P at 1.53 Å, 1 Mo at 2.13 Å, 1 Rb at 3.04 Å
O ×2 at 0.3387 0.1362 0.5844; neighbours 1 P at 1.52 Å, 1 Mo at 2.08 Å
O ×2 at 0.8244 0.7758 0.0286; neighbours 1 P at 1.53 Å, 1 Mo at 2.17 Å
O ×2 at 0.8913 0.1560 0.1980; neighbours 1 O at 1.46 Å, 1 Si at 1.60 Å
O ×2 at 0.9357 0.1782 0.6880; neighbours 1 O at 1.48 Å, 1 Si at 1.67 Å, 1 Rb at 2.84 Å
O ×2 at 0.1115 0.3834 0.4206; neighbours 1 P at 1.51 Å, 1 Mo at 2.21 Å, 1 Rb at 2.73 Å
O ×2 at 0.6374 0.8290 0.8692; neighbours 1 P at 1.48 Å, 1 Mo at 2.21 Å, 1 Rb at 2.93 Å
O ×2 at 0.9320 0.1826 0.8091; neighbours 1 O at 1.48 Å, 1 Si at 1.64 Å, 1 Rb at 2.81 Å
O ×2 at 0.8549 0.1555 0.3163; neighbours 1 O at 1.46 Å, 1 Si at 1.63 Å
O ×2 at 0.7720 0.3805 0.0193; neighbours 1 P at 1.53 Å, 1 Mo at 2.16 Å, 1 Rb at 3.50 Å
O ×2 at 0.5992 0.2277 0.5272; neighbours 1 P at 1.53 Å, 1 Mo at 2.14 Å
O ×2 at 0.1747 0.0429 0.3072; neighbours 1 O at 1.49 Å, 1 Si at 1.71 Å
O ×2 at 0.7900 0.9996 0.8116; neighbours 1 O at 1.49 Å, 1 P at 1.77 Å, 1 Si at 1.88 Å
O ×2 at 0.5024 0.9158 0.2504; neighbours 2 P at 1.55–1.77 Å, 1 Mo at 2.39 Å
O ×2 at 0.0894 0.5912 0.7158; neighbours 1 P at 1.53 Å, 1 Mo at 2.09 Å, 1 Rb at 3.54 Å
O ×1 at 0.0000 0.0000 0.0000; neighbours 2 Si at 1.63 Å
O ×1 at 0.0000 0.0000 0.5000; neighbours 2 Si at 1.63 Å
Volume 446.0 Å³ per formula unit, formation energy -5907 kJ/mol